# Relaxed crystal structure (calculated, from a machine-learned potential, ±0.03 eV/atom)

### MgCo4P8O28
Space group P1 (No. 1), 41 atoms in the conventional cell
Cell: a = 6.652 Å, b = 7.794 Å, c = 9.175 Å, α = 89.71 °, β = 71.32 °, γ = 88.69 °
Mg ×1 at 0.8332 0.6192 0.0388
Co ×1 at 0.7140 0.2209 0.9922
Co ×1 at 0.7205 0.2723 0.5010
Co ×1 at 0.2730 0.7243 0.5019
Co ×1 at 0.2928 0.7757 0.0061
P ×1 at 0.5426 0.9129 0.2150
P ×1 at 0.4654 0.0876 0.7915
P ×1 at 0.5214 0.5900 0.6996
P ×1 at 0.9488 0.0440 0.2146
P ×1 at 0.0622 0.5309 0.2970
P ×1 at 0.0553 0.9533 0.7875
P ×1 at 0.4758 0.4121 0.3012
P ×1 at 0.9274 0.4749 0.6975
O ×1 at 0.5148 0.4152 0.6305
O ×1 at 0.8776 0.4398 0.8685
O ×1 at 0.8551 0.0627 0.8390
O ×1 at 0.9080 0.3148 0.6085
O ×1 at 0.0742 0.5908 0.1360
O ×1 at 0.1546 0.9379 0.1552
O ×1 at 0.0903 0.6843 0.3912
O ×1 at 0.2431 0.3897 0.2903
O ×1 at 0.0819 0.8844 0.6289
O ×1 at 0.1467 0.5475 0.6344
O ×1 at 0.0523 0.8125 0.9068
O ×1 at 0.5409 0.7620 0.1088
O ×1 at 0.3849 0.9047 0.3785
O ×1 at 0.5185 0.0830 0.1449
O ×1 at 0.2311 0.0914 0.7822
O ×1 at 0.4795 0.5851 0.3736
O ×1 at 0.6254 0.4217 0.1359
O ×1 at 0.9208 0.1124 0.3738
O ×1 at 0.4543 0.7422 0.6176
O ×1 at 0.4007 0.5895 0.8704
O ×1 at 0.7651 0.6210 0.6804
O ×1 at 0.7748 0.8959 0.2290
O ×1 at 0.4943 0.9156 0.8573
O ×1 at 0.6097 0.0924 0.6189
O ×1 at 0.4959 0.2366 0.8845
O ×1 at 0.9290 0.1748 0.0991
O ×1 at 0.8509 0.4479 0.3662
O ×1 at 0.5266 0.2593 0.3884
Volume 450.5 Å³ per formula unit, formation energy -2.047 eV/atom